Crystal structures (computed, from a machine-learned potential, ±0.03 eV/atom)

ZnLaMnCrO6
Space group Cm (No. 8), 20 atoms in the conventional cell
Cell: a = 9.070 Å, b = 5.402 Å, c = 5.231 Å, β = 124.96 °
La ×2; neighbours 12 O at 2.27–2.96 Å
Mn ×2; neighbours 6 O at 1.85–1.96 Å
Zn ×2; neighbours 5 O at 2.07–2.17 Å
Cr ×2; neighbours 6 O at 1.95–2.01 Å
O ×2; neighbours 1 Mn at 1.85 Å, 1 Cr at 1.95 Å, 2 La at 2.27–2.96 Å
O ×4; neighbours 1 Mn at 1.89 Å, 1 Cr at 1.98 Å, 1 Zn at 2.17 Å, 2 La at 2.48–2.85 Å
O ×4; neighbours 1 Mn at 1.91 Å, 1 Cr at 1.95 Å, 1 Zn at 2.16 Å, 2 La at 2.47–2.89 Å
O ×2; neighbours 1 Mn at 1.96 Å, 1 Cr at 2.01 Å, 1 Zn at 2.07 Å, 2 La at 2.80 Å
Volume 105.0 Å³ per formula unit, formation energy -2.431 eV/atom

LaCrMoO6
Space group P1 (No. 1), 9 atoms in the conventional cell
Cell: a = 5.374 Å, b = 5.374 Å, c = 5.406 Å, α = 119.79 °, β = 119.80 °, γ = 90.01 °
La ×1; neighbours 12 O at 2.48–2.93 Å
Cr ×1; neighbours 6 O at 1.94 Å
Mo ×1; neighbours 6 O at 1.89 Å
O ×1; neighbours 1 Mo at 1.90 Å, 1 Cr at 1.94 Å, 2 La at 2.48–2.93 Å
O ×1; neighbours 1 Mo at 1.90 Å, 1 Cr at 1.94 Å, 2 La at 2.51–2.91 Å
O ×1; neighbours 1 Mo at 1.90 Å, 1 Cr at 1.94 Å, 2 La at 2.50–2.91 Å
O ×1; neighbours 1 Mo at 1.90 Å, 1 Cr at 1.95 Å, 2 La at 2.65–2.73 Å
O ×1; neighbours 1 Mo at 1.90 Å, 1 Cr at 1.95 Å, 2 La at 2.67–2.71 Å
O ×1; neighbours 1 Mo at 1.89 Å, 1 Cr at 1.94 Å, 2 La at 2.53–2.89 Å
Volume 111.1 Å³ per formula unit, formation energy -2.572 eV/atom